Crystal structures (calculated, machine-learned potential, ±0.05 eV per atom)

Na2Mg5Mn11Si12As2O50
Space group P-1 (No. 2), 82 atoms in the conventional cell
Cell: a = 9.485 Å, b = 10.002 Å, c = 11.059 Å, α = 68.55 °, β = 71.99 °, γ = 80.08 °
Na ×2 at 0.2688 0.4887 0.4105; neighbours 8 O at 2.25–3.01 Å
Mg ×2 at 0.0749 0.0388 0.2327; neighbours 6 O at 1.98–2.25 Å
Mg ×2 at 0.1694 0.9999 0.5012; neighbours 6 O at 2.04–2.10 Å
Mg ×1 at 0.5000 0.0000 0.5000; neighbours 6 O at 2.03–2.13 Å
Mn ×2 at 0.4366 0.3763 0.9571; neighbours 6 O at 2.03–2.59 Å
Mn ×2 at 0.2042 0.6161 0.0271; neighbours 6 O at 1.81–2.44 Å
Mn ×2 at 0.1002 0.3594 0.9802; neighbours 6 O at 1.83–2.25 Å
Mn ×2 at 0.4262 0.0037 0.2293; neighbours 6 O at 2.10–2.34 Å
Mn ×1 at 0.0000 0.0000 0.0000; neighbours 6 O at 2.17–2.23 Å
Mn ×2 at 0.2478 0.9986 0.7307; neighbours 6 O at 1.76–2.28 Å
Si ×2 at 0.0510 0.2911 0.7258; neighbours 4 O at 1.59–1.65 Å
Si ×2 at 0.3501 0.2871 0.7299; neighbours 4 O at 1.60–1.65 Å
Si ×2 at 0.3769 0.7166 0.4954; neighbours 4 O at 1.60–1.63 Å
Si ×2 at 0.0540 0.7221 0.4981; neighbours 4 O at 1.59–1.63 Å
Si ×2 at 0.7855 0.7061 0.7366; neighbours 4 O at 1.61–1.63 Å
Si ×2 at 0.4652 0.7028 0.7386; neighbours 4 O at 1.61–1.63 Å
As ×2 at 0.3245 0.8427 0.0556; neighbours 4 O at 1.66–1.73 Å
O ×2 at 0.2099 0.8766 0.9555; neighbours 1 As at 1.69 Å, 3 Mn at 2.17–2.44 Å
O ×2 at 0.2705 0.9155 0.1773; neighbours 1 As at 1.66 Å, 1 Mg at 2.10 Å, 1 Mn at 2.15 Å
O ×2 at 0.3228 0.6582 0.1312; neighbours 1 As at 1.73 Å, 2 Mn at 2.02–2.21 Å, 1 Na at 2.86 Å
O ×2 at 0.4957 0.1434 0.0304; neighbours 1 As at 1.68 Å, 2 Mn at 2.10–2.20 Å
O ×2 at 0.9615 0.3452 0.6104; neighbours 2 Si at 1.63 Å, 1 Na at 2.52 Å
O ×2 at 0.9375 0.8866 0.2163; neighbours 1 Si at 1.65 Å, 2 Mn at 1.98–2.18 Å, 1 Mg at 2.25 Å
O ×2 at 0.9751 0.3623 0.8400; neighbours 1 Si at 1.59 Å, 2 Mn at 1.91–2.22 Å
O ×2 at 0.2187 0.3443 0.6511; neighbours 2 Si at 1.63–1.64 Å, 1 Na at 2.46 Å
O ×2 at 0.3085 0.3534 0.8494; neighbours 1 Si at 1.60 Å, 2 Mn at 2.03–2.06 Å
O ×2 at 0.3666 0.1136 0.7785; neighbours 1 Si at 1.61 Å, 2 Mn at 2.03–2.10 Å
O ×2 at 0.5060 0.3474 0.6169; neighbours 2 Si at 1.63–1.65 Å, 1 Na at 2.79 Å
O ×2 at 0.4187 0.6473 0.6375; neighbours 2 Si at 1.61 Å, 1 Na at 3.01 Å
O ×2 at 0.3706 0.8887 0.4445; neighbours 1 Si at 1.60 Å, 2 Mg at 2.08–2.13 Å, 1 Mn at 2.17 Å
O ×2 at 0.2183 0.6593 0.5162; neighbours 2 Si at 1.62 Å, 1 Na at 2.31 Å
O ×2 at 0.0394 0.8937 0.4471; neighbours 1 Si at 1.59 Å, 3 Mg at 2.09–2.24 Å
O ×2 at 0.9298 0.6515 0.6372; neighbours 2 Si at 1.62 Å, 1 Na at 2.80 Å
O ×2 at 0.7866 0.8763 0.7032; neighbours 1 Si at 1.61 Å, 2 Mg at 2.09 Å, 1 Mn at 2.23 Å
O ×2 at 0.7662 0.6161 0.8937; neighbours 1 Si at 1.61 Å, 3 Mn at 2.12–2.25 Å
O ×2 at 0.6449 0.6702 0.7007; neighbours 2 Si at 1.63 Å, 1 Na at 2.25 Å
O ×2 at 0.4043 0.6086 0.8960; neighbours 1 Si at 1.62 Å, 3 Mn at 2.01–2.59 Å
O ×2 at 0.4345 0.8760 0.7051; neighbours 1 Si at 1.63 Å, 2 Mn at 1.98–2.34 Å, 1 Mg at 2.10 Å
O ×2 at 0.0889 0.1641 0.0440; neighbours 2 Mn at 1.83–2.23 Å, 1 Mg at 1.98 Å
O ×2 at 0.2990 0.1014 0.5576; neighbours 1 Mn at 1.77 Å, 2 Mg at 2.03–2.07 Å
O ×2 at 0.1404 0.8917 0.7021; neighbours 1 Mn at 1.76 Å, 2 Mg at 2.03 Å
O ×2 at 0.1019 0.5812 0.9296; neighbours 3 Mn at 1.81–2.08 Å
Volume 926.5 Å³ per formula unit, formation energy -215.46 eV per formula unit

MgMnAs2O7
Space group P2_1/c (No. 14), 44 atoms in the conventional cell
Cell: a = 7.245 Å, b = 8.626 Å, c = 9.514 Å, β = 117.01 °
Mg ×4 at 0.2417 0.0622 0.6224; neighbours 6 O at 2.06–2.13 Å
Mn ×4 at 0.7421 0.9442 0.8752; neighbours 6 O at 2.10–2.37 Å
As ×4 at 0.0212 0.7604 0.7145; neighbours 4 O at 1.66–1.72 Å
As ×4 at 0.4802 0.7455 0.5392; neighbours 4 O at 1.66–1.72 Å
O ×4 at 0.6448 0.7546 0.4613; neighbours 1 As at 1.67 Å, 1 Mg at 2.10 Å, 1 Mn at 2.15 Å
O ×4 at 0.0319 0.5975 0.6244; neighbours 1 As at 1.67 Å, 2 Mn at 2.10–2.37 Å
O ×4 at 0.0053 0.9181 0.6088; neighbours 1 As at 1.66 Å, 2 Mg at 2.07–2.12 Å
O ×4 at 0.2488 0.7988 0.8798; neighbours 2 As at 1.72 Å
O ×4 at 0.5059 0.9126 0.1479; neighbours 1 As at 1.67 Å, 1 Mn at 2.11 Å, 1 Mg at 2.13 Å
O ×4 at 0.8531 0.7477 0.2893; neighbours 1 As at 1.67 Å, 1 Mg at 2.10 Å, 1 Mn at 2.16 Å
O ×4 at 0.4599 0.5919 0.1242; neighbours 1 As at 1.66 Å, 1 Mg at 2.06 Å, 1 Mn at 2.35 Å
Volume 132.4 Å³ per formula unit, formation energy -22.16 eV per formula unit

MgMnAsO5
Space group P2_12_12_1 (No. 19), 32 atoms in the conventional cell
Cell: a = 5.873 Å, b = 8.032 Å, c = 8.463 Å
Mg ×4 at 0.1059 0.3362 0.6810; neighbours 4 O at 1.93–2.06 Å
Mn ×4 at 0.2548 0.2523 0.0042; neighbours 6 O at 1.85–2.20 Å
As ×4 at 0.4875 0.5796 0.8170; neighbours 4 O at 1.65–1.71 Å
O ×4 at 0.5106 0.3867 0.8997; neighbours 1 As at 1.71 Å, 2 Mn at 1.99–2.05 Å
O ×4 at 0.4347 0.7153 0.9595; neighbours 1 As at 1.65 Å, 1 Mg at 1.93 Å
O ×4 at 0.7332 0.6294 0.7278; neighbours 1 As at 1.68 Å, 1 Mg at 2.06 Å, 1 Mn at 2.20 Å
O ×4 at 0.2712 0.5599 0.6873; neighbours 1 As at 1.69 Å, 1 Mg at 2.04 Å, 1 Mn at 2.17 Å
O ×4 at 0.0024 0.3503 0.9023; neighbours 2 Mn at 1.85–1.89 Å, 1 Mg at 1.97 Å
Volume 99.8 Å³ per formula unit, formation energy -16.55 eV per formula unit

Mg3AsN
Space group Pm-3m (No. 221), 5 atoms in the conventional cell
Cell: a = 4.194 Å
Mg ×3 at 0.0000 0.5000 0.5000; neighbours 2 N at 2.10 Å, 4 As at 2.97 Å
As ×1 at 0.0000 0.0000 0.0000; neighbours 12 Mg at 2.97 Å
N ×1 at 0.5000 0.5000 0.5000; neighbours 6 Mg at 2.10 Å
Volume 73.8 Å³ per formula unit, formation energy -4.48 eV per formula unit

---

Crystal structures (±1.2 kcal/mol per atom)

MgAsNO10
Space group P1 (No. 1), 26 atoms in the conventional cell
Cell: a = 4.733 Å, b = 4.917 Å, c = 15.914 Å, α = 95.34 °, β = 95.84 °, γ = 110.74 °
Mg ×1 at 0.4156 0.1726 0.1030; neighbours 5 O at 1.97–2.26 Å
Mg ×1 at 0.8583 0.1127 0.6063; neighbours 5 O at 1.89–2.30 Å
As ×1 at 0.3910 0.7154 0.7280; neighbours 4 O at 1.62–1.79 Å
As ×1 at 0.4476 0.7007 0.2285; neighbours 4 O at 1.63–1.81 Å
N ×1 at 0.8490 0.4941 0.4694; neighbours 2 O at 1.18–1.21 Å
N ×1 at 0.1907 0.5388 0.9723; neighbours 2 O at 1.19 Å
O ×1 at 0.5144 0.6222 0.8274; neighbours 1 O at 1.47 Å, 1 As at 1.79 Å
O ×1 at 0.2855 0.9934 0.7797; neighbours 1 O at 1.47 Å, 1 As at 1.78 Å
O ×1 at 0.6046 0.0326 0.3044; neighbours 1 O at 1.50 Å, 1 As at 1.81 Å
O ×1 at 0.2399 0.4845 0.3034; neighbours 1 O at 1.46 Å, 1 As at 1.80 Å
O ×1 at 0.0732 0.4635 0.6821; neighbours 1 As at 1.62 Å, 1 Mg at 1.89 Å
O ×1 at 0.6509 0.5147 0.1955; neighbours 1 As at 1.64 Å, 1 Mg at 2.03 Å
O ×1 at 0.6879 0.8198 0.6785; neighbours 1 As at 1.63 Å, 1 Mg at 1.93 Å
O ×1 at 0.2679 0.7997 0.1510; neighbours 1 As at 1.63 Å, 1 Mg at 1.97 Å
O ×1 at 0.3211 0.0609 0.3321; neighbours 2 O at 1.38–1.50 Å
O ×1 at 0.1740 0.1754 0.2737; neighbours 2 O at 1.38–1.46 Å
O ×1 at 0.6863 0.4331 0.8086; neighbours 2 O at 1.35–1.47 Å
O ×1 at 0.5508 0.1829 0.8418; neighbours 2 O at 1.35–1.47 Å
O ×1 at 0.1539 0.7654 0.9712; neighbours 1 N at 1.19 Å
O ×1 at 0.3947 0.4789 0.0070; neighbours 1 N at 1.20 Å, 1 Mg at 2.26 Å
O ×1 at 0.9680 0.3195 0.4842; neighbours 1 N at 1.21 Å, 1 Mg at 2.30 Å
O ×1 at 0.8643 0.6481 0.4160; neighbours 1 N at 1.18 Å
O ×1 at 0.9608 0.1373 0.1064; neighbours 1 O at 1.32 Å, 1 Mg at 2.10 Å
O ×1 at 0.2157 0.9749 0.5949; neighbours 1 O at 1.33 Å, 1 Mg at 2.05 Å
O ×1 at 0.7913 0.2016 0.0458; neighbours 1 O at 1.32 Å, 1 Mg at 2.05 Å
O ×1 at 0.4429 0.1234 0.5550; neighbours 1 O at 1.33 Å, 1 Mg at 2.07 Å
Volume 170.6 Å³ per formula unit, formation energy -169 kcal/mol

MgAsNO10
Space group P1 (No. 1), 26 atoms in the conventional cell
Cell: a = 6.265 Å, b = 6.726 Å, c = 10.452 Å, α = 74.92 °, β = 79.68 °, γ = 83.76 °
Mg ×1 at 0.6535 0.3986 0.7344; neighbours 6 O at 1.94–2.50 Å
Mg ×1 at 0.7825 0.6814 0.1179; neighbours 6 O at 1.98–2.35 Å
As ×1 at 0.4404 0.4474 0.3122; neighbours 3 O at 1.66–2.02 Å
As ×1 at 0.2335 0.4118 0.9471; neighbours 3 O at 1.65–1.96 Å
N ×1 at 0.6632 0.9864 0.8915; neighbours 2 O at 1.25 Å
N ×1 at 0.4308 0.8541 0.3651; neighbours 2 O at 1.17–1.42 Å
O ×1 at 0.6395 0.4182 0.1883; neighbours 1 As at 1.66 Å, 1 Mg at 1.98 Å
O ×1 at 0.8878 0.0138 0.3192; neighbours 1 O at 1.21 Å
O ×1 at 0.0449 0.1278 0.6044; neighbours 1 O at 1.21 Å
O ×1 at 0.4319 0.5370 0.8421; neighbours 1 As at 1.65 Å, 1 Mg at 1.94 Å
O ×1 at 0.2242 0.5622 0.1854; neighbours 1 O at 1.32 Å, 1 As at 2.02 Å
O ×1 at 0.0804 0.3769 0.8070; neighbours 1 O at 1.32 Å, 1 As at 1.96 Å
O ×1 at 0.5811 0.8767 0.0018; neighbours 1 N at 1.25 Å, 1 Mg at 2.04 Å
O ×1 at 0.2861 0.7822 0.4455; neighbours 1 N at 1.17 Å
O ×1 at 0.8774 0.3486 0.8657; neighbours 1 O at 1.32 Å, 1 Mg at 2.08 Å
O ×1 at 0.5300 0.1225 0.8366; neighbours 1 N at 1.26 Å, 1 Mg at 2.04 Å
O ×1 at 0.5293 0.7198 0.2837; neighbours 1 N at 1.42 Å, 1 As at 1.91 Å, 1 Mg at 2.18 Å
O ×1 at 0.0255 0.5902 0.2489; neighbours 1 O at 1.32 Å, 1 Mg at 2.16 Å
O ×1 at 0.8285 0.6363 0.6048; neighbours 1 O at 1.32 Å, 1 Mg at 2.08 Å
O ×1 at 0.6431 0.4311 0.5359; neighbours 1 O at 1.39 Å, 1 Mg at 2.04 Å
O ×1 at 0.0365 0.9332 0.0237; neighbours 1 O at 1.26 Å, 1 Mg at 2.35 Å
O ×1 at 0.0230 0.6446 0.9573; neighbours 1 O at 1.50 Å, 1 As at 1.95 Å, 1 Mg at 2.09 Å
O ×1 at 0.2215 0.0671 0.6352; neighbours 1 O at 1.21 Å
O ×1 at 0.0333 0.1282 0.2751; neighbours 1 O at 1.21 Å
O ×1 at 0.7704 0.5992 0.4985; neighbours 2 O at 1.32–1.39 Å, 1 Mg at 2.50 Å
O ×1 at 0.1359 0.8387 0.9388; neighbours 2 O at 1.26–1.50 Å
Volume 208.7 Å³ per formula unit, formation energy -149 kcal/mol

Na2MgAs2
Space group C2/m (No. 12), 10 atoms in the conventional cell
Cell: a = 4.911 Å, b = 4.248 Å, c = 11.142 Å, β = 97.29 °
Na ×4 at 0.7948 0.5000 0.1538; neighbours 4 As at 2.90–3.16 Å, 6 Na at 3.25–4.01 Å
Mg ×2 at 0.0000 0.5000 0.5000; neighbours 6 As at 2.69–2.86 Å, 4 Mg at 3.25 Å
As ×4 at 0.6511 0.5000 0.6671; neighbours 3 Mg at 2.69–2.86 Å, 4 Na at 2.90–3.16 Å
Volume 115.3 Å³ per formula unit, formation energy -32 kcal/mol

NaMg4As3O12
Space group I-42d (No. 122), 80 atoms in the conventional cell
Cell: a = 6.778 Å, c = 19.109 Å
Na ×4 at 0.5000 0.5000 0.0000; neighbours 8 O at 2.31–2.69 Å
Mg ×8 at 0.2500 0.7581 0.8750; neighbours 6 O at 2.01–2.13 Å
Mg ×8 at 0.0000 0.5000 0.0208; neighbours 6 O at 2.06–2.16 Å
As ×8 at 0.2500 0.3451 0.8750; neighbours 4 O at 1.68–1.70 Å
As ×4 at 0.0000 0.0000 0.0000; neighbours 4 O at 1.68 Å
O ×16 at 0.0574 0.2065 0.0441; neighbours 1 As at 1.68 Å, 2 Mg at 2.01–2.08 Å
O ×16 at 0.7766 0.4534 0.0994; neighbours 1 As at 1.68 Å, 2 Mg at 2.07–2.16 Å, 1 Na at 2.69 Å
O ×16 at 0.7035 0.4927 0.8095; neighbours 1 As at 1.70 Å, 2 Mg at 2.06–2.13 Å, 1 Na at 2.31 Å
Volume 219.5 Å³ per formula unit, formation energy -1092 kcal/mol
Same arrangement of atoms: NaMg4V3O12

Mg6Ni16As7
Space group Fm-3m (No. 225), 116 atoms in the conventional cell
Cell: a = 11.468 Å
Mg ×24 at 0.0000 0.0000 0.7013; neighbours 8 Ni at 2.74–2.82 Å, 4 As at 2.92 Å, 4 Mg at 3.26 Å
Ni ×32 at 0.1670 0.3330 0.1670; neighbours 3 As at 2.34 Å, 6 Ni at 2.59–2.69 Å, 3 Mg at 2.74 Å
Ni ×32 at 0.8817 0.1183 0.8817; neighbours 4 As at 2.35–2.53 Å, 6 Ni at 2.59–2.71 Å, 3 Mg at 2.82 Å
As ×4 at 0.0000 0.0000 0.0000; neighbours 8 Ni at 2.35 Å
As ×24 at 0.7500 0.7500 0.0000; neighbours 8 Ni at 2.34–2.53 Å, 4 Mg at 2.92 Å
Volume 377.1 Å³ per formula unit, formation energy -273 kcal/mol
Same arrangement of atoms: Mn6Ni16Ge7, V6Ni16Si7, Mg6Ni16Si7

MgNiAsO5
Space group P2_12_12_1 (No. 19), 32 atoms in the conventional cell
Cell: a = 5.579 Å, b = 7.411 Å, c = 8.412 Å
Mg ×4 at 0.0327 0.3092 0.1604; neighbours 5 O at 2.06–2.21 Å
Ni ×4 at 0.2534 0.2563 0.4958; neighbours 6 O at 1.84–2.07 Å
As ×4 at 0.4571 0.5900 0.3069; neighbours 4 O at 1.67–1.69 Å
O ×4 at 0.5121 0.4091 0.4242; neighbours 1 As at 1.69 Å, 2 Ni at 1.93 Å
O ×4 at 0.3306 0.7448 0.4278; neighbours 1 As at 1.69 Å, 2 Mg at 2.14–2.21 Å
O ×4 at 0.7247 0.6418 0.2288; neighbours 1 As at 1.68 Å, 1 Mg at 2.06 Å, 1 Ni at 2.07 Å
O ×4 at 0.2524 0.5461 0.1676; neighbours 1 As at 1.67 Å, 1 Ni at 2.06 Å, 1 Mg at 2.14 Å
O ×4 at 0.9934 0.3652 0.3994; neighbours 2 Ni at 1.84 Å, 1 Mg at 2.06 Å
Volume 86.9 Å³ per formula unit, formation energy -317 kcal/mol